# Relaxed crystal structures (computed, from a machine-learned potential, ±6 kJ/mol per atom)

### U2CoSi3
Space group Pmm2 (No. 25), 6 atoms in the conventional cell
Cell: a = 3.820 Å, b = 4.026 Å, c = 6.847 Å
U ×1 at 0.0000 0.5000 0.0056; neighbours 2 Co at 2.92 Å, 10 Si at 3.01–3.05 Å, 8 U at 3.82–4.03 Å
U ×1 at 0.0000 0.0000 0.4976; neighbours 8 Si at 2.92–2.99 Å, 4 Co at 3.01 Å, 8 U at 3.82–4.03 Å
Co ×1 at 0.5000 0.5000 0.3290; neighbours 3 Si at 2.26–2.27 Å, 6 U at 2.92–3.01 Å
Si ×1 at 0.5000 0.0000 0.8344; neighbours 3 Si at 2.33 Å, 6 U at 2.99–3.01 Å
Si ×1 at 0.5000 0.0000 0.1749; neighbours 2 Co at 2.27 Å, 1 Si at 2.33 Å, 6 U at 2.92–3.01 Å
Si ×1 at 0.5000 0.5000 0.6584; neighbours 1 Co at 2.26 Å, 2 Si at 2.35 Å, 6 U at 2.99–3.05 Å
Volume 105.3 Å³ per formula unit, formation energy −321 kJ/mol

### LiH4BC2O6F2
Space group P2_1/c (No. 14), 64 atoms in the conventional cell
Cell: a = 9.535 Å, b = 12.574 Å, c = 5.381 Å, β = 106.14 °
Li ×4 at 0.7061 0.2511 0.4604; neighbours 6 O at 2.02–2.19 Å
B ×4 at 0.1735 0.3806 0.5245; neighbours 2 F at 1.37 Å, 2 O at 1.50 Å
H ×4 at 0.8404 0.4034 0.7640; neighbours 1 O at 0.97 Å
H ×4 at 0.9408 0.3045 0.8318; neighbours 1 O at 0.96 Å
H ×4 at 0.6027 0.0951 0.6728; neighbours 1 O at 0.97 Å
H ×4 at 0.7666 0.0732 0.7169; neighbours 1 O at 0.96 Å
C ×4 at 0.4133 0.3417 0.5568; neighbours 2 O at 1.21–1.30 Å, 1 C at 1.54 Å
C ×4 at 0.3561 0.4215 0.3355; neighbours 2 O at 1.21–1.31 Å, 1 C at 1.54 Å
O ×4 at 0.3084 0.3203 0.6606; neighbours 1 C at 1.30 Å, 1 B at 1.50 Å
O ×4 at 0.2220 0.4469 0.3314; neighbours 1 C at 1.31 Å, 1 B at 1.50 Å
O ×4 at 0.5365 0.3076 0.6235; neighbours 1 C at 1.21 Å, 2 Li at 2.16–2.19 Å
O ×4 at 0.4243 0.4560 0.1952; neighbours 1 C at 1.21 Å
O ×4 at 0.8402 0.3268 0.7794; neighbours 2 H at 0.96 Å, 2 Li at 2.06 Å
O ×4 at 0.6968 0.1300 0.7030; neighbours 2 H at 0.96 Å, 2 Li at 2.02 Å
F ×4 at 0.0648 0.3127 0.3978; neighbours 1 B at 1.37 Å
F ×4 at 0.1290 0.4442 0.6960; neighbours 1 B at 1.37 Å
Volume 154.9 Å³ per formula unit, formation energy −2673 kJ/mol

### MgAl2B28
Space group Cm (No. 8), 62 atoms in the conventional cell
Cell: a = 9.882 Å, b = 10.213 Å, c = 5.863 Å, β = 125.76 °
Mg ×2 at 0.3814 0.5000 0.6853; neighbours 8 B at 2.30–2.58 Å, 1 Al at 3.26 Å
Al ×2 at 0.9973 0.5000 0.4863; neighbours 12 B at 2.04–2.41 Å, 1 Mg at 3.26 Å
Al ×2 at 0.6554 0.5000 0.5398; neighbours 8 B at 2.13–2.36 Å
B ×4 at 0.0721 0.3386 0.8214; neighbours 6 B at 1.77–1.82 Å, 1 Al at 2.33 Å
B ×4 at 0.9272 0.6642 0.1679; neighbours 6 B at 1.75–1.82 Å, 1 Al at 2.29 Å
B ×4 at 0.2728 0.4173 0.0172; neighbours 6 B at 1.69–1.81 Å
B ×4 at 0.7250 0.5848 0.9698; neighbours 6 B at 1.73–1.81 Å, 1 Al at 2.36 Å
B ×4 at 0.2029 0.3301 0.6972; neighbours 6 B at 1.78–1.82 Å, 1 Al at 2.39 Å, 1 Mg at 2.50 Å
B ×4 at 0.7997 0.6733 0.7963; neighbours 6 B at 1.75–1.81 Å, 1 Al at 2.22 Å
B ×4 at 0.7928 0.6724 0.2860; neighbours 6 B at 1.75–1.83 Å, 1 Al at 2.41 Å
B ×4 at 0.2007 0.3329 0.1946; neighbours 6 B at 1.71–1.84 Å
B ×4 at 0.9137 0.8149 0.0006; neighbours 6 B at 1.75–1.81 Å, 1 Mg at 2.53 Å
B ×4 at 0.0858 0.1883 0.6745; neighbours 6 B at 1.80–1.83 Å, 1 Al at 2.33 Å
B ×4 at 0.0848 0.1873 0.9853; neighbours 6 B at 1.75–1.84 Å, 1 Mg at 2.58 Å
B ×4 at 0.9117 0.8154 0.3079; neighbours 6 B at 1.77–1.83 Å
B ×4 at 0.8660 0.4008 0.6085; neighbours 3 B at 1.75–1.77 Å, 2 Al at 2.08–2.13 Å
B ×4 at 0.1275 0.5964 0.3671; neighbours 4 B at 1.71–1.97 Å, 1 Al at 2.04 Å, 1 Mg at 2.30 Å
Volume 240.1 Å³ per formula unit, formation energy −232 kJ/mol

### ZrSn
Space group P-1 (No. 2), 12 atoms in the conventional cell
Cell: a = 5.596 Å, b = 6.089 Å, c = 8.296 Å, α = 80.85 °, β = 85.92 °, γ = 78.76 °
Zr ×2 at 0.2810 0.3893 0.5846; neighbours 5 Sn at 3.00–3.10 Å, 10 Zr at 3.03–4.30 Å
Zr ×2 at 0.2280 0.9005 0.6005; neighbours 4 Sn at 2.94–3.11 Å, 9 Zr at 3.03–4.13 Å
Zr ×2 at 0.2713 0.2475 0.2327; neighbours 7 Sn at 3.02–3.18 Å, 7 Zr at 3.12–4.30 Å
Sn ×2 at 0.2031 0.7426 0.2867; neighbours 7 Zr at 2.94–3.13 Å, 2 Sn at 3.17–3.39 Å
Sn ×2 at 0.7203 0.9221 0.0912; neighbours 4 Sn at 2.90–3.17 Å, 4 Zr at 2.98–3.16 Å
Sn ×2 at 0.7541 0.4218 0.0875; neighbours 5 Zr at 2.98–3.18 Å, 5 Sn at 3.02–3.39 Å
Volume 45.6 Å³ per formula unit, formation energy −72 kJ/mol

### Li5V5O12
Space group P1 (No. 1), 44 atoms in the conventional cell
Cell: a = 4.892 Å, b = 4.902 Å, c = 19.463 Å, α = 86.86 °, β = 85.74 °, γ = 60.08 °
Li ×1 at 0.6548 0.1868 0.9982; neighbours 6 O at 2.03–2.21 Å
Li ×1 at 0.4453 0.1677 0.7505; neighbours 6 O at 2.03–2.26 Å
Li ×1 at 0.3644 0.5201 0.8787; neighbours 6 O at 1.97–2.10 Å
Li ×1 at 0.1532 0.1572 0.4989; neighbours 6 O at 2.00–2.31 Å
Li ×1 at 0.0143 0.4729 0.9978; neighbours 6 O at 2.01–2.17 Å
Li ×1 at 0.2431 0.4626 0.2514; neighbours 6 O at 2.00–2.20 Å
Li ×1 at 0.8867 0.1738 0.2499; neighbours 6 O at 2.01–2.29 Å
Li ×1 at 0.1081 0.8276 0.7518; neighbours 6 O at 2.04–2.18 Å
Li ×1 at 0.8802 0.4907 0.3726; neighbours 6 O at 1.95–2.10 Å
Li ×1 at 0.4952 0.5195 0.5006; neighbours 6 O at 2.00–2.26 Å
V ×1 at 0.7949 0.2100 0.6272; neighbours 6 O at 1.92–2.05 Å, 2 V at 2.54–2.59 Å
V ×1 at 0.5418 0.1641 0.3879; neighbours 6 O at 1.73–2.12 Å, 1 V at 2.79 Å
V ×1 at 0.0191 0.2141 0.8622; neighbours 6 O at 1.72–2.23 Å, 1 V at 2.73 Å
V ×1 at 0.3058 0.1129 0.1249; neighbours 6 O at 1.92–2.09 Å, 2 V at 2.44–2.60 Å
V ×1 at 0.0920 0.5249 0.6254; neighbours 6 O at 1.92–2.09 Å, 2 V at 2.45–2.59 Å
V ×1 at 0.6910 0.8460 0.8852; neighbours 6 O at 1.71–2.09 Å, 1 V at 2.73 Å
V ×1 at 0.5844 0.5382 0.1235; neighbours 6 O at 1.91–2.09 Å, 2 V at 2.44–2.52 Å
V ×1 at 0.9895 0.8155 0.1232; neighbours 6 O at 1.92–2.05 Å, 2 V at 2.52–2.60 Å
V ×1 at 0.5150 0.8071 0.6264; neighbours 6 O at 1.91–2.10 Å, 2 V at 2.45–2.54 Å
V ×1 at 0.2325 0.8115 0.3621; neighbours 6 O at 1.74–2.16 Å, 1 V at 2.79 Å
O ×1 at 0.7349 0.1671 0.8207; neighbours 2 V at 1.77–2.05 Å, 3 Li at 2.04–2.18 Å
O ×1 at 0.8530 0.1445 0.4290; neighbours 2 V at 1.73–2.16 Å, 3 Li at 2.03–2.26 Å
O ×1 at 0.3290 0.1696 0.9279; neighbours 2 V at 1.86–1.98 Å, 3 Li at 2.00–2.21 Å
O ×1 at 0.4815 0.1840 0.5743; neighbours 3 V at 1.97–2.03 Å, 2 Li at 2.14–2.31 Å
O ×1 at 0.6025 0.1628 0.1759; neighbours 3 V at 1.94–2.05 Å, 2 Li at 2.09–2.16 Å
O ×1 at 0.2524 0.1435 0.3211; neighbours 2 V at 1.82–2.03 Å, 3 Li at 2.00–2.29 Å
O ×1 at 0.1290 0.1707 0.6802; neighbours 3 V at 1.92–2.10 Å, 2 Li at 2.13–2.16 Å
O ×1 at 0.4419 0.5113 0.6831; neighbours 3 V at 1.92–2.09 Å, 2 Li at 2.06 Å
O ×1 at 0.2290 0.4709 0.4328; neighbours 2 V at 1.74–2.11 Å, 3 Li at 2.02–2.11 Å
O ×1 at 0.0305 0.5197 0.8167; neighbours 2 V at 1.72–2.09 Å, 3 Li at 2.08–2.26 Å
O ×1 at 0.9686 0.1687 0.0707; neighbours 3 V at 1.92–2.09 Å, 2 Li at 2.08–2.13 Å
O ×1 at 0.3089 0.4833 0.0670; neighbours 3 V at 1.92–2.09 Å, 2 Li at 2.05–2.07 Å
O ×1 at 0.7126 0.4848 0.9301; neighbours 2 V at 1.89–1.92 Å, 3 Li at 1.97–2.03 Å
O ×1 at 0.9451 0.4850 0.1767; neighbours 3 V at 1.97–2.05 Å, 2 Li at 2.09–2.14 Å
O ×1 at 0.8247 0.4982 0.5594; neighbours 3 V at 1.93–1.98 Å, 2 Li at 2.00 Å
O ×1 at 0.1577 0.8427 0.5738; neighbours 3 V at 1.95–2.05 Å, 2 Li at 2.06–2.13 Å
O ×1 at 0.9765 0.8526 0.9298; neighbours 2 V at 1.71–2.23 Å, 3 Li at 2.01–2.16 Å
O ×1 at 0.5508 0.4650 0.3179; neighbours 2 V at 1.84–1.97 Å, 3 Li at 2.01–2.06 Å
O ×1 at 0.7863 0.8524 0.6851; neighbours 3 V at 1.91–2.05 Å, 2 Li at 2.03–2.07 Å
O ×1 at 0.9140 0.8311 0.3230; neighbours 2 V at 1.74–2.12 Å, 3 Li at 1.95–2.20 Å
O ×1 at 0.6517 0.8273 0.0654; neighbours 3 V at 1.91–2.04 Å, 2 Li at 2.14–2.17 Å
O ×1 at 0.3656 0.8838 0.8220; neighbours 2 V at 1.82–2.01 Å, 3 Li at 2.04–2.07 Å
O ×1 at 0.4977 0.8390 0.4285; neighbours 2 V at 1.84–1.95 Å, 3 Li at 2.05–2.10 Å
O ×1 at 0.2540 0.8265 0.1903; neighbours 3 V at 1.93–1.98 Å, 2 Li at 2.08–2.11 Å
Volume 201.7 Å³ per formula unit, formation energy −5201 kJ/mol

### NaPrMnWO6
Space group F-43m (No. 216), 40 atoms in the conventional cell
Cell: a = 7.896 Å
Na ×4 at 0.5000 0.5000 0.5000; neighbours 12 O at 2.79 Å
Pr ×4 at 0.0000 0.0000 0.0000; neighbours 12 O at 2.79 Å
Mn ×4 at 0.7500 0.2500 0.7500; neighbours 6 O at 2.05 Å
W ×4 at 0.2500 0.2500 0.7500; neighbours 6 O at 1.90 Å
O ×24 at 0.0100 0.2500 0.7500; neighbours 1 W at 1.90 Å, 1 Mn at 2.05 Å, 2 Na at 2.79 Å, 2 Pr at 2.79 Å
Volume 123.1 Å³ per formula unit, formation energy −2440 kJ/mol

### Mg2BiVO6
Space group Pnma (No. 62), 40 atoms in the conventional cell
Cell: a = 12.217 Å, b = 5.427 Å, c = 7.888 Å
Mg ×4 at 0.4074 0.2500 0.1874; neighbours 5 O at 1.97–2.05 Å
Mg ×4 at 0.5844 0.7500 0.1965; neighbours 5 O at 1.99–2.06 Å
V ×4 at 0.6983 0.2500 0.0167; neighbours 4 O at 1.68–1.73 Å
Bi ×4 at 0.4080 0.7500 0.5100; neighbours 4 O at 2.19–2.23 Å
O ×4 at 0.2389 0.7500 0.7935; neighbours 1 V at 1.68 Å, 1 Mg at 1.97 Å
O ×4 at 0.2911 0.2500 0.6412; neighbours 1 V at 1.68 Å, 1 Mg at 1.99 Å
O ×8 at 0.5059 0.5023 0.6686; neighbours 2 Mg at 2.05 Å, 2 Bi at 2.19–2.23 Å
O ×8 at 0.6159 0.9911 0.0055; neighbours 1 V at 1.73 Å, 2 Mg at 2.03 Å
Volume 130.7 Å³ per formula unit, formation energy −2352 kJ/mol

### SrNiPrRuO6
Space group Pc (No. 7), 20 atoms in the conventional cell
Cell: a = 5.488 Å, b = 5.559 Å, c = 9.514 Å, β = 125.26 °
Sr ×2 at 0.2442 0.2153 0.7500; neighbours 12 O at 2.45–3.25 Å
Pr ×2 at 0.7583 0.2988 0.2483; neighbours 10 O at 2.36–3.19 Å
Ni ×2 at 0.4996 0.7553 0.9992; neighbours 6 O at 2.03–2.06 Å
Ru ×2 at 0.0003 0.7523 0.5001; neighbours 6 O at 1.94–1.96 Å
O ×2 at 0.3292 0.7618 0.7445; neighbours 1 Ru at 1.95 Å, 1 Ni at 2.03 Å, 2 Pr at 2.36–3.17 Å, 2 Sr at 2.57–3.08 Å
O ×2 at 0.6926 0.7289 0.2555; neighbours 1 Ru at 1.94 Å, 1 Ni at 2.03 Å, 2 Pr at 2.42–3.19 Å, 2 Sr at 2.45–3.07 Å
O ×2 at 0.1527 0.0396 0.4569; neighbours 1 Ru at 1.95 Å, 1 Ni at 2.05 Å, 1 Pr at 2.40 Å, 2 Sr at 2.70–2.71 Å
O ×2 at 0.8253 0.4743 0.5361; neighbours 1 Ru at 1.95 Å, 1 Ni at 2.05 Å, 2 Sr at 2.47–3.25 Å, 2 Pr at 2.58–2.72 Å
O ×2 at 0.7543 0.9490 0.5430; neighbours 1 Ru at 1.96 Å, 1 Ni at 2.04 Å, 1 Pr at 2.38 Å, 2 Sr at 2.68–2.73 Å
O ×2 at 0.2436 0.5386 0.4662; neighbours 1 Ru at 1.95 Å, 1 Ni at 2.06 Å, 2 Sr at 2.47–3.24 Å, 2 Pr at 2.61–2.69 Å
Volume 118.5 Å³ per formula unit, formation energy −2196 kJ/mol